Polymorphs of PmBi3 (calculated, ±3 kJ/mol)

1) I4/mmm, 117.3 Å³ per formula unit, energy above the lowest 0.0 kJ/mol; a = 4.615 Å, c = 11.014 Å
   Pm (0.000, 0.000, 0.000): 12 Bi at 3.26–3.59 Å, 4 Pm at 4.61 Å
   Bi (0.000, 0.500, 0.250): 8 Bi at 3.26–3.59 Å, 4 Pm at 3.59 Å
   Bi (0.000, 0.000, 0.500): 4 Pm at 3.26 Å, 8 Bi at 3.59 Å

2) P6_3/mmc, 118.3 Å³ per formula unit, energy above the lowest 10.9 kJ/mol; a = 6.750 Å, c = 5.996 Å
   Pm (0.667, 0.333, 0.250): 12 Bi at 3.38–3.54 Å, 6 Pm at 4.92 Å
   Bi (0.346, 0.173, 0.750): 8 Bi at 3.25–3.62 Å, 4 Pm at 3.38–3.54 Å